# XCoSb2, X = La, Ce, Pr, Nd and Sm, space group P4/nmm (No. 129) (calculated, machine-learned potential, ±5 kJ/mol per atom)

{"compound": "LaCoSb2", "a (Å)": "4.346", "c (Å)": "10.129", "shortest distance from X (Å)": "3.28", "formation energy (kJ/mol)": "-309"}
{"compound": "CeCoSb2", "a (Å)": "4.330", "c (Å)": "9.781", "shortest distance from X (Å)": "3.21", "formation energy (kJ/mol)": "-310"}
{"compound": "PrCoSb2", "a (Å)": "4.319", "c (Å)": "9.819", "shortest distance from X (Å)": "3.23", "formation energy (kJ/mol)": "-306"}
{"compound": "NdCoSb2", "a (Å)": "4.310", "c (Å)": "9.752", "shortest distance from X (Å)": "3.22", "formation energy (kJ/mol)": "-303"}
{"compound": "SmCoSb2", "a (Å)": "4.294", "c (Å)": "9.636", "shortest distance from X (Å)": "3.19", "formation energy (kJ/mol)": "-296"}


# Polymorphs of MnCoSb (±7 meV/atom)

A) Fm-3m, 50.1 Å³ per formula unit, relative energy 0 meV/atom
   Mn: 4 Co at 2.56 Å, 6 Sb at 2.93 Å
   Mn: 8 Co at 2.47 Å, 6 Sb at 3.03 Å
   Mn: 6 Sb at 2.82 Å
   Co: 4 Mn at 2.47–2.56 Å, 4 Sb at 2.58–2.60 Å, 3 Co at 2.85 Å
   Sb: 4 Co at 2.60 Å, 6 Mn at 2.93 Å
   Sb: 4 Co at 2.58 Å, 6 Mn at 2.82–3.03 Å
B) F-43m, 54.9 Å³ per formula unit, relative energy 404 meV/atom
   Mn: 4 Sb at 2.61 Å, 6 Co at 3.02 Å
   Co: 4 Sb at 2.61 Å, 6 Mn at 3.02 Å
   Sb: 4 Co at 2.61 Å, 4 Mn at 2.61 Å
C) F-43m, 50.0 Å³ per formula unit, relative energy 25 meV/atom
   Mn: 4 Co at 2.53 Å, 6 Sb at 2.92 Å
   Co: 4 Sb at 2.53 Å, 4 Mn at 2.53 Å
   Sb: 4 Co at 2.53 Å, 6 Mn at 2.92 Å
D) F-43m, 49.8 Å³ per formula unit, relative energy 17 meV/atom
   Mn: 5 Co at 2.47–2.59 Å, 6 Sb at 2.90–3.02 Å
   Mn: 3 Co at 2.57 Å, 6 Sb at 2.86–2.91 Å
   Co: 4 Mn at 2.59 Å, 4 Sb at 2.64 Å, 6 Co at 2.85 Å
   Co: 4 Mn at 2.47 Å, 4 Sb at 2.55 Å
   Co: 4 Mn at 2.51–2.57 Å, 4 Sb at 2.53–2.56 Å, 1 Co at 2.85 Å
   Sb: 4 Co at 2.53–2.64 Å, 6 Mn at 2.86–3.02 Å
   Sb: 4 Co at 2.55 Å, 6 Mn at 2.90 Å